## NdEu2NbO6 polymorphs (calculated, ±1.5 kcal/mol)

a) Pn-3, 146.5 Å³ per formula unit, energy above the lowest 0.0 kcal/mol
   Nd: 6 O at 2.30 Å
   Eu: 12 O at 2.95 Å
   Eu: 8 O at 2.49–3.05 Å
   Nb: 6 O at 1.99 Å
   O: 1 Nb at 1.99 Å, 1 Nd at 2.30 Å, 3 Eu at 2.49–3.05 Å
b) Fm-3m, 150.9 Å³ per formula unit, energy above the lowest 18.3 kcal/mol
   Nd: 6 O at 2.26 Å
   Eu: 12 O at 2.99 Å
   Nb: 6 O at 1.97 Å
   O: 1 Nb at 1.97 Å, 1 Nd at 2.26 Å, 4 Eu at 2.99 Å


## NdEu2SbO6 polymorphs

1) Pn-3, 146.1 Å³ per formula unit, relative energy 0.0 kcal/mol
   Nd: 6 O at 2.29 Å
   Eu: 12 O at 2.95 Å
   Eu: 8 O at 2.54–3.03 Å
   Sb: 6 O at 1.98 Å
   O: 1 Sb at 1.98 Å, 1 Nd at 2.29 Å, 3 Eu at 2.54–3.03 Å

2) Fm-3m, 148.9 Å³ per formula unit, relative energy 12.0 kcal/mol
   Nd: 6 O at 2.25 Å
   Eu: 12 O at 2.98 Å
   Sb: 6 O at 1.96 Å
   O: 1 Sb at 1.96 Å, 1 Nd at 2.25 Å, 4 Eu at 2.98 Å


## NdF3 polymorphs (±7 meV/atom)

A) P-3c1, 50.2 Å³ per formula unit, relative energy 0 meV/atom; a = 6.977 Å, c = 7.147 Å
   Nd (0.343, 0.343, 0.750): 11 F at 2.34–2.96 Å
   F (0.000, 0.000, 0.750): 3 Nd at 2.39 Å
   F (0.333, 0.667, 0.818): 3 Nd at 2.34 Å
   F (0.310, 0.940, 0.581): 4 Nd at 2.39–2.96 Å

B) P-3, 50.2 Å³ per formula unit, relative energy 0 meV/atom; a = 6.978 Å, c = 7.145 Å
   Nd (0.658, 0.656, 0.251): 11 F at 2.34–3.01 Å
   F (0.690, 0.066, 0.079): 4 Nd at 2.39–3.01 Å
   F (0.635, 0.946, 0.418): 4 Nd at 2.39–2.92 Å
   F (0.667, 0.333, 0.324): 3 Nd at 2.34 Å
   F (0.000, 0.000, 0.244): 3 Nd at 2.39 Å
   F (0.667, 0.333, 0.812): 3 Nd at 2.34 Å

C) P3c1, 50.1 Å³ per formula unit, relative energy 1 meV/atom; a = 6.973 Å, c = 7.146 Å
   Nd (0.674, 0.675, 0.272): 11 F at 2.33–3.02 Å
   F (0.000, 0.000, 0.345): 3 Nd at 2.33 Å
   F (0.333, 0.667, 0.223): 3 Nd at 2.37 Å
   F (0.667, 0.333, 0.728): 3 Nd at 2.38 Å
   F (0.377, 0.998, 0.942): 4 Nd at 2.39–2.77 Å
   F (0.278, 0.002, 0.603): 4 Nd at 2.39–3.02 Å

D) P6_3cm, 50.1 Å³ per formula unit, relative energy 1 meV/atom; a = 6.973 Å, c = 7.146 Å
   Nd (0.000, 0.326, 0.253): 11 F at 2.33–3.02 Å
   F (0.000, 0.378, 0.923): 4 Nd at 2.39–2.75 Å
   F (0.000, 0.000, 0.826): 3 Nd at 2.33 Å
   F (0.667, 0.333, 0.707): 3 Nd at 2.37 Å
   F (0.000, 0.723, 0.084): 4 Nd at 2.39–3.02 Å


## NdFeO3 polymorphs

1) Pnma, 58.4 Å³ per formula unit, energy above the lowest 0 meV/atom; a = 5.594 Å, b = 7.711 Å, c = 5.413 Å
   Nd: 10 O at 2.33–3.30 Å
   Fe: 6 O at 2.00–2.02 Å
   O: 2 Fe at 2.00–2.02 Å, 3 to 4 Nd at 2.33–3.30 Å
2) Pmc2_1, 67.8 Å³ per formula unit, energy above the lowest 368 meV/atom; a = 3.074 Å, b = 12.651 Å, c = 6.979 Å
   Nd: 7 O at 2.30–2.53 Å
   Fe: 5 O at 1.91–2.13 Å
   O: 0 to 3 Fe at 1.91–2.13 Å, 1 to 4 Nd at 2.30–2.53 Å